Reactions of solids, 0 K (calculated, machine-learned potential)

AuCl3 + SCl2 -> AuSCl5   -0.29 ± 0.16 eV
3 B2O3 + 4 ZnO -> Zn4B6O13   -2.21 ± 0.4 eV
GeBr2 + TlBr -> TlGeBr3   -0.17 ± 0.04 eV
La2O3 + Au2O3 -> 2 LaAuO3   -1.84 ± 0.17 eV

---

Tl2S + 2 CuS = Tl2Cu2S3   -16 ± 15 kJ/mol
As2O5 + 2 ZnO = Zn2As2O7   -142 ± 18 kJ/mol
P2O5 + 2 Na2O = Na4P2O7   -839 ± 20 kJ/mol
2 Ga2Se3 + BaSe = BaGa4Se7   -58 ± 30 kJ/mol
CdO + 2 SO3 = CdS2O7   -268 ± 20 kJ/mol
CaO + 2 EuO = CaEu2O3   19 ± 10 kJ/mol